## Lowest-energy products of mixtures of solids, 0 K (calculated)

Pr2Te3 + MgTe: no products of lower energy found
3 CdSe + 2 Np → 3 Cd + Np2Se3   -433 ± 30 kJ/mol
AsCl5 + RhCl3: no products of lower energy found
NdF3 + Cd: no products of lower energy found
RuO2 + Sc2O3: no products of lower energy found
BaTe + Li2Te: no products of lower energy found
SmBr3 + NiBr2: no products of lower energy found
NiCl2 + FeCl2: no products of lower energy found


Pr2Te3 + Er ⟶ ErTe + 2 PrTe
Formation energies (eV): Pr2Te3 -8.603; Er 0.000; ErTe -3.011; PrTe -3.395.
ΔE = 1×(-3.011) + 2×(-3.395) − 1×(-8.603) − 1×(0.000) ≈ -1.20 ± 0.2 eV

AlBr3 + Bi: no products of lower energy found

2 SnCl4 + 2 Ti ⟶ Sn + SnCl2 + 2 TiCl3
Formation energies (eV): SnCl4 -5.6738; Ti 0.0000; Sn 0.0000; SnCl2 -3.4612; TiCl3 -7.4856.
ΔE = 1×(0.0000) + 1×(-3.4612) + 2×(-7.4856) − 2×(-5.6738) − 2×(0.0000) ≈ -7.08 ± 0.2 eV


## Polymorphs of MgPr2Ti2S2O5 (±1.9 kcal/mol)

a) Immm, 179.6 Å³ per formula unit, energy above the lowest 0.0 kcal/mol; a = 3.917 Å, b = 4.064 Å, c = 22.560 Å
   Pr (0.000, 0.000, 0.166): 4 O at 2.48–2.62 Å, 5 S at 2.94 Å
   Mg (0.500, 0.000, 0.000): 4 O at 2.00–2.03 Å
   Ti (0.500, 0.500, 0.089): 5 O at 1.98–2.03 Å, 1 S at 2.58 Å
   S (0.000, 0.000, 0.296): 1 Ti at 2.58 Å, 5 Pr at 2.94 Å
   O (0.500, 0.000, 0.089): 1 Mg at 2.00 Å, 2 Ti at 2.03 Å, 2 Pr at 2.62 Å
   O (0.500, 0.500, 0.000): 2 Ti at 2.02 Å, 2 Mg at 2.03 Å
   O (0.500, 0.000, 0.398): 2 Ti at 1.98 Å, 2 Pr at 2.48 Å

b) I-4m2, 208.5 Å³ per formula unit, energy above the lowest 21.8 kcal/mol; a = 3.853 Å, c = 28.092 Å
   Pr (0.500, 0.000, 0.387): 4 O at 2.29 Å, 4 S at 3.18 Å
   Mg (0.500, 0.500, 0.500): 4 S at 2.47 Å
   Ti (0.000, 0.500, 0.315): 5 O at 1.81–2.08 Å
   S (0.500, 0.000, 0.555): 2 Mg at 2.47 Å, 4 Pr at 3.18 Å
   O (0.000, 0.000, 0.342): 2 Ti at 2.08 Å, 2 Pr at 2.29 Å
   O (0.500, 0.500, 0.657): 2 Ti at 2.08 Å, 2 Pr at 2.29 Å
   O (0.500, 0.000, 0.750): 2 Ti at 1.81 Å


## Polymorphs of MgPr2Ti4O12 (±12 kJ/mol)

a) Pm, 219.4 Å³ per formula unit, relative energy 0.0 kJ/mol; a = 5.293 Å, b = 7.587 Å, c = 5.464 Å, β = 90.0 °
   Pr: 10 to 12 O at 2.32–3.31 Å
   Mg: 8 O at 2.09–2.51 Å
   Ti: 6 O at 1.82–2.10 Å
   O: 2 Ti at 1.82–2.10 Å, 0 to 1 Mg at 2.09–2.51 Å, 1 to 2 Pr at 2.32–3.31 Å
b) P1, 274.3 Å³ per formula unit, relative energy 329.3 kJ/mol; a = 5.678 Å, b = 5.738 Å, c = 9.116 Å, α = 73.1 °, β = 82.4 °, γ = 75.3 °
   Pr: 7 to 8 O at 2.28–3.31 Å
   Mg: 5 O at 1.96–2.18 Å
   Ti: 4 to 6 O at 1.76–2.27 Å
   O: 1 to 2 Ti at 1.76–2.27 Å, 0 to 1 Mg at 1.96–2.18 Å, 0 to 2 Pr at 2.28–3.31 Å


## Polymorphs of TlPrMo2O8 (±8 kJ/mol)

1) Pbcn, 193.9 Å³ per formula unit, relative energy 0.0 kJ/mol
   Pr: 8 O at 2.37–2.59 Å
   Tl: 6 O at 2.77–2.92 Å
   Mo: 5 O at 1.72–2.66 Å
   O: 1 Mo at 1.72 Å, 2 Tl at 2.77–2.80 Å
   O: 1 Mo at 1.84 Å, 2 Pr at 2.46–2.59 Å
   O: 1 Mo at 1.76 Å, 1 Pr at 2.42 Å
   O: 2 Mo at 1.80–2.66 Å, 1 Pr at 2.37 Å, 1 Tl at 2.92 Å
2) P4/nnc, 186.4 Å³ per formula unit, relative energy 3.3 kJ/mol
   Pr: 8 O at 2.45 Å
   Tl: 8 O at 2.98 Å
   Mo: 4 O at 1.77 Å
   O: 1 Mo at 1.77 Å, 1 Pr at 2.45 Å, 1 Tl at 2.98 Å


## QPrTl2, Q = Pm, Sm, Dy and Tm, space group Fm-3m (No. 225) (±0.05 eV per atom)

PmPrTl2: a 7.669 Å; Q–Tl distance 3.32 Å; energy of formation -2.28 eV per formula unit. SmPrTl2: a 7.667 Å; Q–Tl distance 3.32 Å; energy of formation -2.29 eV per formula unit. DyPrTl2: a 7.600 Å; Q–Tl distance 3.29 Å; energy of formation -2.20 eV per formula unit. TmPrTl2: a 7.577 Å; Q–Tl distance 3.28 Å; energy of formation -2.09 eV per formula unit.


## Polymorphs of TlPrW2O8 (±8 kJ/mol)

1) C2/c, 165.6 Å³ per formula unit, energy above the lowest 0.0 kJ/mol; a = 10.778 Å, b = 10.666 Å, c = 7.576 Å, β = 130.5 °
   Pr: 8 O at 2.36–2.70 Å
   Tl: 8 O at 2.82–3.01 Å
   W: 6 O at 1.78–2.29 Å
   O: 1 to 2 W at 1.78–2.29 Å, 0 to 2 Tl at 2.82–3.01 Å, 0 to 2 Pr at 2.36–2.70 Å

2) P-1, 176.8 Å³ per formula unit, energy above the lowest 124.0 kJ/mol; a = 7.393 Å, b = 7.736 Å, c = 7.926 Å, α = 61.6 °, β = 68.5 °, γ = 65.1 °
   Pr: 7 O at 2.35–2.56 Å
   Tl: 8 O at 2.60–3.06 Å
   W: 6 O at 1.72–2.39 Å
   O: 1 to 3 W at 1.72–2.39 Å, 0 to 2 Pr at 2.35–2.56 Å, 0 to 2 Tl at 2.60–3.06 Å


## Polymorphs of PrVO3 (±0.8 kcal/mol)

A) Pm-3m, 57.2 Å³ per formula unit, energy above the lowest 12.8 kcal/mol; a = 3.853 Å
   Pr (0.000, 0.000, 0.000): 12 O at 2.72 Å
   V (0.500, 0.500, 0.500): 6 O at 1.93 Å
   O (0.000, 0.500, 0.500): 2 V at 1.93 Å, 4 Pr at 2.72 Å

B) P2_1/c, 58.6 Å³ per formula unit, energy above the lowest 0.0 kcal/mol; a = 7.675 Å, b = 5.447 Å, c = 5.605 Å, β = 90.1 °
   Pr (0.750, 0.989, 0.449): 10 O at 2.37–3.26 Å
   V (0.000, 0.000, 0.000): 6 O at 1.98–2.04 Å
   V (0.500, 0.000, 0.000): 6 O at 1.98–2.05 Å
   O (0.956, 0.699, 0.208): 2 V at 1.99–2.04 Å, 3 Pr at 2.37–2.68 Å
   O (0.456, 0.294, 0.801): 2 V at 1.98–2.05 Å, 3 Pr at 2.37–2.68 Å
   O (0.750, 0.416, 0.522): 2 V at 1.98 Å, 4 Pr at 2.37–3.26 Å


## Crystal structures (±1.2 kcal/mol per atom)

### Na3PrV2O8
Space group Pca2_1 (No. 29), 112 atoms in the conventional cell
Cell: a = 13.990 Å, b = 5.569 Å, c = 19.501 Å
Na ×4 at 0.2867 0.0219 0.5072; neighbours 6 O at 2.27–2.91 Å
Na ×4 at 0.5489 0.0341 0.8546; neighbours 6 O at 2.28–3.00 Å
Na ×4 at 0.6357 0.0128 0.6745; neighbours 6 O at 2.27–2.52 Å
Na ×4 at 0.7004 0.5452 0.7656; neighbours 5 O at 2.28–2.53 Å
Na ×4 at 0.5328 0.4514 0.6113; neighbours 6 O at 2.29–2.88 Å
Na ×4 at 0.6135 0.5085 0.9476; neighbours 6 O at 2.28–2.53 Å
Pr ×4 at 0.8877 0.0752 0.6960; neighbours 8 O at 2.35–3.06 Å
Pr ×4 at 0.8616 0.4348 0.9278; neighbours 8 O at 2.35–3.13 Å
V ×4 at 0.0270 0.0383 0.5198; neighbours 4 O at 1.69–1.74 Å
V ×4 at 0.2730 0.0151 0.8473; neighbours 4 O at 1.69–1.71 Å
V ×4 at 0.9762 0.5248 0.7757; neighbours 4 O at 1.69–1.72 Å
V ×4 at 0.7754 0.5457 0.6034; neighbours 4 O at 1.69–1.74 Å
O ×4 at 0.6897 0.4113 0.6508; neighbours 1 V at 1.69 Å, 3 Na at 2.34–2.39 Å
O ×4 at 0.0361 0.3000 0.7342; neighbours 1 V at 1.71 Å, 4 Na at 2.52–3.00 Å, 1 Pr at 2.54 Å
O ×4 at 0.6328 0.1049 0.5032; neighbours 1 V at 1.71 Å, 1 Na at 2.27 Å, 1 Pr at 2.35 Å
O ×4 at 0.7139 0.2037 0.8922; neighbours 1 V at 1.71 Å, 3 Na at 2.45–2.60 Å, 1 Pr at 2.53 Å
O ×4 at 0.0364 0.3438 0.5031; neighbours 1 V at 1.74 Å, 1 Pr at 2.39 Å, 2 Na at 2.40–2.53 Å
O ×4 at 0.0569 0.0922 0.9695; neighbours 1 V at 1.69 Å, 3 Na at 2.34–2.40 Å
O ×4 at 0.5038 0.2042 0.7391; neighbours 1 V at 1.71 Å, 1 Pr at 2.40 Å, 3 Na at 2.48–2.88 Å
O ×4 at 0.8808 0.3993 0.6188; neighbours 1 V at 1.71 Å, 1 Na at 2.29 Å, 1 Pr at 2.35 Å
O ×4 at 0.8591 0.4552 0.7674; neighbours 1 V at 1.69 Å, 1 Na at 2.28 Å, 2 Pr at 2.57–3.13 Å
O ×4 at 0.8902 0.0570 0.8530; neighbours 1 V at 1.69 Å, 1 Na at 2.28 Å, 2 Pr at 2.59–3.06 Å
O ×4 at 0.2848 0.1520 0.6244; neighbours 1 V at 1.74 Å, 1 Pr at 2.37 Å, 2 Na at 2.40–2.48 Å
O ×4 at 0.2422 0.0157 0.7622; neighbours 1 V at 1.71 Å, 2 Na at 2.27–2.52 Å, 1 Pr at 2.46 Å
O ×4 at 0.5040 0.4650 0.8615; neighbours 1 V at 1.72 Å, 2 Na at 2.28–2.48 Å, 1 Pr at 2.44 Å
O ×4 at 0.5010 0.0145 0.6046; neighbours 1 V at 1.72 Å, 2 Na at 2.33–2.48 Å, 1 Pr at 2.44 Å
O ×4 at 0.7465 0.7093 0.8815; neighbours 1 V at 1.71 Å, 1 Pr at 2.40 Å, 3 Na at 2.52–2.91 Å
O ×4 at 0.7520 0.5321 0.5171; neighbours 1 V at 1.72 Å, 2 Na at 2.32–2.54 Å, 1 Pr at 2.42 Å
Volume 189.9 Å³ per formula unit, formation energy -865 kcal/mol

### KLiTb2Mo4O16
Space group C2/c (No. 15), 96 atoms in the conventional cell
Cell: a = 5.191 Å, b = 12.556 Å, c = 19.273 Å, β = 92.95 °
K ×4 at 0.5000 0.0330 0.7500; neighbours 10 O at 2.66–3.11 Å
Li ×4 at 0.5000 0.3147 0.7500; neighbours 4 O at 2.00–2.05 Å
Tb ×8 at 0.4990 0.1472 0.5324; neighbours 8 O at 2.30–2.46 Å
Mo ×8 at 0.5135 0.4385 0.5931; neighbours 5 O at 1.73–2.51 Å
Mo ×8 at 0.0065 0.2446 0.6491; neighbours 4 O at 1.73–1.85 Å
O ×8 at 0.6591 0.3312 0.5434; neighbours 1 Mo at 1.84 Å, 2 Tb at 2.37–2.46 Å
O ×8 at 0.8629 0.3627 0.6736; neighbours 2 Mo at 1.74–2.51 Å, 1 K at 2.67 Å
O ×8 at 0.7599 0.4816 0.9625; neighbours 1 Mo at 1.82 Å, 2 Tb at 2.41–2.43 Å
O ×8 at 0.8248 0.2626 0.9321; neighbours 1 Mo at 1.85 Å, 2 Tb at 2.35–2.38 Å
O ×8 at 0.6176 0.4109 0.8282; neighbours 1 Mo at 1.73 Å, 1 Li at 2.00 Å, 1 K at 2.98 Å
O ×8 at 0.7247 0.4529 0.1029; neighbours 1 Mo at 1.75 Å, 1 Tb at 2.38 Å, 1 K at 3.11 Å
O ×8 at 0.7517 0.1511 0.6337; neighbours 1 Mo at 1.78 Å, 1 Tb at 2.30 Å, 1 K at 3.04 Å
O ×8 at 0.7700 0.2064 0.7857; neighbours 1 Mo at 1.73 Å, 1 Li at 2.05 Å, 1 K at 2.66 Å
Volume 313.6 Å³ per formula unit, formation energy -1412 kcal/mol

### Li2MgSn
Space group F-43m (No. 216), 16 atoms in the conventional cell
Cell: a = 6.729 Å
Li ×4 at 0.5000 0.5000 0.5000; neighbours 4 Li at 2.91 Å, 4 Mg at 2.91 Å
Li ×4 at 0.2500 0.7500 0.7500; neighbours 4 Sn at 2.91 Å, 4 Li at 2.91 Å
Mg ×4 at 0.2500 0.7500 0.2500; neighbours 4 Sn at 2.91 Å, 4 Li at 2.91 Å
Sn ×4 at 0.0000 0.5000 0.5000; neighbours 4 Mg at 2.91 Å, 4 Li at 2.91 Å
Volume 76.2 Å³ per formula unit, formation energy -37 kcal/mol

### CsMg6Cr
Space group P4/mmm (No. 123), 8 atoms in the conventional cell
Cell: a = 8.046 Å, c = 3.326 Å
Cs ×1 at 0.0000 0.0000 0.5000; neighbours 2 Cs at 3.33 Å, 12 Mg at 3.77–4.02 Å
Mg ×2 at 0.5000 0.0000 0.5000; neighbours 10 Mg at 3.33 Å, 2 Cs at 4.02 Å
Mg ×4 at 0.7030 0.7030 0.0000; neighbours 2 Cr at 2.85 Å, 8 Mg at 3.27–3.34 Å, 2 Cs at 3.77 Å
Cr ×1 at 0.5000 0.5000 0.5000; neighbours 8 Mg at 2.85 Å, 2 Cr at 3.33 Å
Volume 215.3 Å³ per formula unit, formation energy 52 kcal/mol

### O2
Space group Pbca (No. 61), 24 atoms in the conventional cell
Cell: a = 6.776 Å, b = 6.870 Å, c = 7.615 Å
O ×8 at 0.2680 0.3618 0.5034; neighbours 1 O at 1.26 Å
O ×8 at 0.9451 0.9384 0.1954; neighbours 1 O at 1.27 Å
O ×8 at 0.6563 0.1923 0.6204; neighbours 2 O at 1.26 Å
Volume 29.5 Å³ per formula unit, formation energy 20 kcal/mol

### MgSO3
Space group R-3 (No. 148), 90 atoms in the conventional cell
Cell: a = 12.514 Å, c = 7.702 Å
Mg ×18 at 0.5614 0.6228 0.7518; neighbours 6 O at 2.06–2.15 Å
S ×18 at 0.6797 0.5018 0.0292; neighbours 3 O at 1.53 Å
O ×18 at 0.8556 0.8158 0.8806; neighbours 1 S at 1.53 Å, 2 Mg at 2.06–2.11 Å
O ×18 at 0.6503 0.5989 0.9614; neighbours 1 S at 1.53 Å, 2 Mg at 2.07–2.11 Å
O ×18 at 0.5780 0.4866 0.6079; neighbours 1 S at 1.54 Å, 2 Mg at 2.13–2.15 Å
Volume 58.0 Å³ per formula unit, formation energy -248 kcal/mol
Same arrangement of atoms: FeSO3, CdSO3, MnSO3


## Polymorphs of PrVO4 (±7 meV/atom)

1) P2_1/c, 79.2 Å³ per formula unit, relative energy 20 meV/atom
   Pr: 10 O at 2.44–3.31 Å
   V: 4 O at 1.69–1.73 Å
   O: 1 V at 1.73 Å, 2 Pr at 2.44–2.47 Å
   O: 1 V at 1.71 Å, 3 Pr at 2.48–2.91 Å
   O: 1 V at 1.69 Å, 3 Pr at 2.46–3.31 Å
   O: 1 V at 1.71 Å, 2 Pr at 2.44–2.47 Å
2) I4_1/amd, 86.6 Å³ per formula unit, relative energy 0 meV/atom
   Pr: 8 O at 2.41–2.50 Å
   V: 4 O at 1.71 Å
   O: 1 V at 1.71 Å, 2 Pr at 2.41–2.50 Å